Lowest-energy products of mixtures of solids, 0 K (calculated)

CeCl3 + Ru: no products of lower energy found

PbF4 + 4 K → Pb + 4 KF
Formation energies (eV): PbF4 -9.349; K 0.000; Pb 0.000; KF -5.888.
ΔE = 1×(0.000) + 4×(-5.888) − 1×(-9.349) − 4×(0.000) ≈ -14.20 ± 0.18 eV

Bond lengths by coordination number

Ce–Cl: neighbours 6; average length, median 2.71 Å; average length, middle 80% 2.70–2.72 Å; crystals 24; example Cs2CuCeCl6.

Lowest-energy products of mixtures of solids, 0 K

CeCl3 + 3 Li → Ce + 3 LiCl
Formation energies (kcal/mol): CeCl3 -253; Li 0; Ce 0; LiCl -98.
ΔE = 1×(0) + 3×(-98) − 1×(-253) − 3×(0) = -41 ± 3 kcal/mol

GaF3 + Ni: no products of lower energy found

Lu2Se3 + Np: no products of lower energy found

EuBr2 + PdBr2: no products of lower energy found

Polymorphs of CeCl3O3 (±1.1 kcal/mol)

a) P-1, 164.5 Å³ per formula unit, relative energy 0.0 kcal/mol; a = 4.551 Å, b = 8.590 Å, c = 16.900 Å, α = 89.9 °, β = 90.0 °, γ = 84.9 °
   Ce: 1 O at 1.86 Å, 6 Cl at 2.73–2.99 Å
   Cl: 2 Ce at 2.73–2.99 Å
   O: 0 to 1 Ce at 1.86 Å, 0 to 1 O at 1.21 Å
b) Pnma, 161.9 Å³ per formula unit, relative energy 117.0 kcal/mol; a = 11.732 Å, b = 8.342 Å, c = 6.616 Å
   Ce: 3 O at 2.01–2.46 Å, 5 Cl at 2.73–2.84 Å
   Cl: 1 to 2 Ce at 2.73–2.84 Å
   O: 1 Ce at 2.01–2.46 Å

Polymorphs of Mg14CeCo (±7 meV/atom)

A) Amm2, 362.0 Å³ per formula unit, relative energy 0 meV/atom
   Ce: 2 Co at 3.07 Å, 14 Mg at 3.19–3.98 Å
   Mg: 8 to 12 Mg at 2.90–3.48 Å, 0 to 1 Co at 2.82–3.10 Å, 0 to 2 Ce at 3.19–3.98 Å
   Co: 8 Mg at 2.82–3.10 Å, 2 Ce at 3.07 Å
B) P-6m2, 364.4 Å³ per formula unit, relative energy 28 meV/atom
   Ce: 12 Mg at 3.22–3.27 Å
   Mg: 10 to 12 Mg at 3.02–3.40 Å, 0 to 2 Co at 2.96–3.22 Å, 0 to 2 Ce at 3.22–3.27 Å
   Co: 12 Mg at 2.96–3.22 Å

Polymorphs of Ce2Co7 (±6 kJ/mol)

1) R-3m, 128.5 Å³ per formula unit, energy above the lowest 0.1 kJ/mol
   Ce: 18 Co at 2.84–3.24 Å, 8 Ce at 3.51–4.92 Å
   Ce: 12 Co at 2.84–3.16 Å, 10 Ce at 3.17–4.92 Å
   Co: 6 Co at 2.55 Å, 6 Ce at 2.93 Å
   Co: 9 Co at 2.44–2.84 Å, 3 Ce at 2.84 Å
   Co: 9 Co at 2.44–2.84 Å, 3 Ce at 2.84 Å
   Co: 8 Co at 2.46 Å, 4 Ce at 3.11 Å
   Co: 7 Co at 2.44–2.55 Å, 5 Ce at 2.84–3.24 Å
2) P6_3/mmc, 128.5 Å³ per formula unit, energy above the lowest 0.0 kJ/mol
   Ce: 12 Co at 2.84–3.16 Å, 10 Ce at 3.17–4.92 Å
   Ce: 18 Co at 2.84–3.24 Å, 8 Ce at 3.51–4.92 Å
   Co: 6 Co at 2.55 Å, 6 Ce at 2.93 Å
   Co: 8 Co at 2.46 Å, 4 Ce at 3.11 Å
   Co: 7 Co at 2.44–2.55 Å, 5 Ce at 2.84–3.24 Å
   Co: 9 Co at 2.44–2.84 Å, 3 Ce at 2.84 Å
   Co: 9 Co at 2.44–2.84 Å, 3 Ce at 2.84 Å

Polymorphs of CeMn4Co8 (±7 meV/atom)

a) I4/mmm, 172.6 Å³ per formula unit, energy above the lowest 0 meV/atom; a = 8.579 Å, c = 4.690 Å
   Ce (0.000, 0.000, 0.000): 8 Mn at 3.09 Å, 12 Co at 3.12–3.25 Å, 2 Ce at 4.69 Å
   Mn (0.000, 0.766, 0.500): 8 Co at 2.45–2.59 Å, 2 Mn at 2.84 Å, 2 Ce at 3.09 Å
   Co (0.250, 0.250, 0.750): 6 Co at 2.34–2.63 Å, 4 Mn at 2.45 Å, 2 Ce at 3.25 Å
   Co (0.000, 0.364, 0.000): 9 Co at 2.34–2.87 Å, 4 Mn at 2.56–2.59 Å, 1 Ce at 3.12 Å

b) I4/mmm, 163.9 Å³ per formula unit, energy above the lowest 51 meV/atom; a = 8.411 Å, c = 4.634 Å
   Ce (0.000, 0.000, 0.000): 12 Co at 3.01–3.03 Å, 8 Mn at 3.19 Å, 2 Ce at 4.63 Å
   Mn (0.250, 0.250, 0.750): 2 Mn at 2.32 Å, 8 Co at 2.41–2.57 Å, 2 Ce at 3.19 Å
   Co (0.500, 0.860, 0.500): 9 Co at 2.35–2.85 Å, 4 Mn at 2.57 Å, 1 Ce at 3.03 Å
   Co (0.500, 0.272, 0.000): 4 Mn at 2.41 Å, 6 Co at 2.57–2.71 Å, 2 Ce at 3.01 Å

Polymorphs of Ce2CoSi3 (±0.9 kcal/mol)

a) P6/mmm, 118.2 Å³ per formula unit, relative energy 0.0 kcal/mol; a = 8.073 Å, c = 4.190 Å
   Ce (0.500, 0.000, 0.000): 8 Si at 3.11 Å, 4 Co at 3.13 Å, 8 Ce at 4.04–4.19 Å
   Ce (0.000, 0.000, 0.000): 12 Si at 3.17 Å, 8 Ce at 4.04–4.19 Å
   Co (0.667, 0.333, 0.500): 3 Si at 2.28 Å, 6 Ce at 3.13 Å
   Si (0.659, 0.830, 0.500): 1 Co at 2.28 Å, 2 Si at 2.38 Å, 6 Ce at 3.11–3.17 Å

b) P-6m2, 116.1 Å³ per formula unit, relative energy 19.0 kcal/mol; a = 4.046 Å, c = 8.188 Å
   Ce (0.667, 0.333, 0.241): 9 Si at 3.06–3.15 Å, 3 Co at 3.06 Å, 8 Ce at 3.95–4.24 Å
   Co (0.000, 0.000, 0.000): 3 Si at 2.34 Å, 6 Ce at 3.06 Å
   Si (0.000, 0.000, 0.500): 3 Si at 2.34 Å, 6 Ce at 3.15 Å
   Si (0.333, 0.667, 0.000): 3 Co at 2.34 Å, 6 Ce at 3.06 Å
   Si (0.333, 0.667, 0.500): 3 Si at 2.34 Å, 6 Ce at 3.15 Å

Polymorphs of Mg14CeCr (±7 meV/atom)

1) Amm2, 372.3 Å³ per formula unit, energy above the lowest 0 meV/atom; a = 10.326 Å, b = 6.302 Å, c = 11.440 Å
   Ce: 2 Cr at 3.16 Å, 14 Mg at 3.22–4.29 Å
   Mg: 8 to 12 Mg at 3.05–3.35 Å, 0 to 2 Cr at 3.03–3.47 Å, 0 to 2 Ce at 3.22–4.29 Å
   Cr: 10 Mg at 3.03–3.47 Å, 2 Ce at 3.16 Å
2) P-6m2, 373.9 Å³ per formula unit, energy above the lowest 8 meV/atom; a = 6.488 Å, c = 10.256 Å
   Ce: 12 Mg at 3.25 Å
   Mg: 10 to 12 Mg at 3.07–3.41 Å, 0 to 2 Ce at 3.25 Å, 0 to 2 Cr at 3.07–3.24 Å
   Cr: 12 Mg at 3.07–3.24 Å

Polymorphs of Mg6CeCr (±1.2 kcal/mol)

A) Pmm2, 187.4 Å³ per formula unit, energy above the lowest 0.0 kcal/mol; a = 4.869 Å, b = 4.924 Å, c = 7.816 Å
   Ce (0.000, 0.500, 0.513): 2 Cr at 3.15 Å, 12 Mg at 3.17–4.09 Å, 4 Ce at 4.87–4.92 Å
   Mg (0.000, 0.500, 0.990): 2 Cr at 2.99 Å, 10 Mg at 3.01–3.46 Å, 2 Ce at 3.73–4.09 Å
   Mg (0.500, 0.500, 0.228): 10 Mg at 3.06–3.46 Å, 2 Ce at 3.30 Å
   Mg (0.000, 0.000, 0.769): 6 Mg at 2.95–3.14 Å, 2 Ce at 3.17 Å, 4 Cr at 3.46 Å
   Mg (0.500, 0.000, 0.981): 10 Mg at 2.95–3.46 Å, 2 Cr at 2.98 Å
   Mg (0.000, 0.000, 0.234): 10 Mg at 3.12–3.46 Å, 2 Ce at 3.29 Å
   Mg (0.500, 0.000, 0.516): 6 Mg at 3.14–3.33 Å, 2 Cr at 3.15 Å, 4 Ce at 3.46 Å
   Cr (0.500, 0.500, 0.768): 10 Mg at 2.98–3.46 Å, 2 Ce at 3.15 Å
B) Amm2, 191.5 Å³ per formula unit, energy above the lowest 8.9 kcal/mol; a = 5.035 Å, b = 6.370 Å, c = 11.938 Å
   Ce (0.000, 0.500, 0.309): 2 Cr at 3.14 Å, 10 Mg at 3.22–3.52 Å, 2 Ce at 5.04 Å
   Mg (0.000, 0.750, 0.072): 7 Mg at 3.03–3.27 Å, 2 Cr at 3.13 Å, 2 Ce at 3.24–3.52 Å
   Mg (0.000, 0.000, 0.347): 8 Mg at 3.12–3.17 Å, 2 Ce at 3.22 Å
   Mg (0.500, 0.250, 0.431): 8 Mg at 3.03–3.43 Å, 1 Cr at 3.09 Å, 2 Ce at 3.31 Å
   Mg (0.500, 0.000, 0.186): 10 Mg at 3.17–3.43 Å, 2 Cr at 3.21 Å
   Cr (0.500, 0.500, 0.152): 8 Mg at 3.09–3.21 Å, 2 Ce at 3.14 Å